Solid-state reactions, energies at 0 K (calculated, machine-learned potential)

3 Rb2O + 2 AlBr3 -> 6 RbBr + Al2O3   -21.24 ± 0.3 eV
Li2O + Rb2Se -> Li2Se + Rb2O   2.26 ± 0.18 eV
3 CdSe + 2 GdCl3 -> 3 CdCl2 + Gd2Se3   2.49 ± 0.4 eV
3 K2S + 2 LuBr3 -> 6 KBr + Lu2S3   -8.55 ± 0.4 eV
3 MgSe + Gd2S3 -> 3 MgS + Gd2Se3   -0.19 ± 0.3 eV
3 Cs2S + 2 NdBr3 -> 6 CsBr + Nd2S3   -8.31 ± 0.4 eV
3 SrBr2 + 2 NdF3 -> 3 SrF2 + 2 NdBr3   1.55 ± 0.12 eV
2 NaF + CdSe -> Na2Se + CdF2   2.34 ± 0.18 eV


3 KCl + AlN = K3N + AlCl3
Formation energies (eV): KCl -4.53; AlN -3.26; K3N 1.93; AlCl3 -7.37.
ΔE = 1×(1.93) + 1×(-7.37) − 3×(-4.53) − 1×(-3.26) = 11.41 ± 0.3 eV

GaN + ScI3 = GaI3 + ScN
Formation energies (eV): GaN -1.367; ScI3 -5.196; GaI3 -2.330; ScN -4.271.
ΔE = 1×(-2.330) + 1×(-4.271) − 1×(-1.367) − 1×(-5.196) ≈ -0.04 ± 0.2 eV

Li2Se + 2 CsBr = 2 LiBr + Cs2Se
Formation energies (eV): Li2Se -4.360; CsBr -4.146; LiBr -3.573; Cs2Se -3.876.
ΔE = 2×(-3.573) + 1×(-3.876) − 1×(-4.360) − 2×(-4.146) ≈ 1.63 ± 0.2 eV

Ga2S3 + Sc2O3 = Ga2O3 + Sc2S3
Formation energies (eV): Ga2S3 -4.337; Sc2O3 -19.925; Ga2O3 -11.388; Sc2S3 -11.074.
ΔE = 1×(-11.388) + 1×(-11.074) − 1×(-4.337) − 1×(-19.925) ≈ 1.80 ± 0.2 eV

3 ZnS + Sc2Te3 = 3 ZnTe + Sc2S3
Formation energies (eV): ZnS -2.093; Sc2Te3 -7.156; ZnTe -1.214; Sc2S3 -11.074.
ΔE = 3×(-1.214) + 1×(-11.074) − 3×(-2.093) − 1×(-7.156) ≈ -1.28 ± 0.3 eV

3 BeI2 + 2 ScCl3 = 3 BeCl2 + 2 ScI3
Formation energies (eV): BeI2 -2.177; ScCl3 -9.856; BeCl2 -5.191; ScI3 -5.196.
ΔE = 3×(-5.191) + 2×(-5.196) − 3×(-2.177) − 2×(-9.856) ≈ 0.28 ± 0.12 eV

3 CaBr2 + Ga2Te3 = 3 CaTe + 2 GaBr3
Formation energies (eV): CaBr2 -6.963; Ga2Te3 -2.044; CaTe -3.788; GaBr3 -3.870.
ΔE = 3×(-3.788) + 2×(-3.870) − 3×(-6.963) − 1×(-2.044) ≈ 3.83 ± 0.4 eV

3 Cs2Se + 2 LuI3 = 6 CsI + Lu2Se3
Formation energies (eV): Cs2Se -3.88; LuI3 -5.78; CsI -3.61; Lu2Se3 -10.60.
ΔE = 6×(-3.61) + 1×(-10.60) − 3×(-3.88) − 2×(-5.78) = -9.06 ± 0.5 eV

3 ZnCl2 + 2 YBr3 = 3 ZnBr2 + 2 YCl3
Formation energies (eV): ZnCl2 -4.3531; YBr3 -8.6439; ZnBr2 -3.3207; YCl3 -10.5498.
ΔE = 3×(-3.3207) + 2×(-10.5498) − 3×(-4.3531) − 2×(-8.6439) ≈ -0.71 ± 0.12 eV

Rb2O + 2 AgBr = 2 RbBr + Ag2O
Formation energies (eV): Rb2O -3.358; AgBr -0.974; RbBr -4.027; Ag2O -0.361.
ΔE = 2×(-4.027) + 1×(-0.361) − 1×(-3.358) − 2×(-0.974) ≈ -3.11 ± 0.12 eV


AlI3 + YBr3 -> AlBr3 + YI3   0.08 ± 0.06 eV
Y2S3 + 2 LuF3 -> 2 YF3 + Lu2S3   -0.57 ± 0.3 eV
3 ZnF2 + Y2Te3 -> 3 ZnTe + 2 YF3   -7.16 ± 0.4 eV
3 Ag2S + 2 LaCl3 -> 6 AgCl + La2S3   2.84 ± 0.4 eV
3 ZnI2 + 2 LuF3 -> 3 ZnF2 + 2 LuI3   6.06 ± 0.12 eV
Mg3N2 + 2 ScF3 -> 3 MgF2 + 2 ScN   -4.80 ± 0.4 eV
2 AgCl + CaSe -> Ag2Se + CaCl2   -1.46 ± 0.18 eV
BaI2 + CdS -> BaS + CdI2   0.89 ± 0.11 eV


3 BaSe + 2 YI3 -> 3 BaI2 + Y2Se3   -58 ± 10 kcal/mol
MgSe + CdO -> MgO + CdSe   -47 ± 3 kcal/mol
4 AlBr3 + 3 HfTe2 -> 2 Al2Te3 + 3 HfBr4   42 ± 17 kcal/mol
6 AgI + Al2Te3 -> 3 Ag2Te + 2 AlI3   -14 ± 12 kcal/mol
3 Na2O + 2 YN -> 2 Na3N + Y2O3   53 ± 10 kcal/mol
2 Li3N + La2Se3 -> 3 Li2Se + 2 LaN   -86 ± 10 kcal/mol
3 MgTe + 2 GaCl3 -> 3 MgCl2 + Ga2Te3   -110 ± 10 kcal/mol
3 Na2O + 2 ScCl3 -> 6 NaCl + Sc2O3   -300 ± 7 kcal/mol